# Relaxed crystal structures (computed, machine-learned potential, ±0.03 eV/atom)

RbNdTiNbO6F
Space group P4mm (No. 99), 11 atoms in the conventional cell
Cell: a = 3.802 Å, c = 11.025 Å
Rb ×1 at 0.5000 0.5000 0.5215
Nd ×1 at 0.5000 0.5000 0.9792
Ti ×1 at 0.0000 0.0000 0.7906
Nb ×1 at 0.0000 0.0000 0.2062
O ×1 at 0.0000 0.0000 0.6377
O ×1 at 0.0000 0.0000 0.3649
O ×2 at 0.5000 0.0000 0.8449
O ×2 at 0.5000 0.0000 0.1548
F ×1 at 0.0000 0.0000 0.0004
Volume 159.4 Å³ per formula unit, formation energy -3.264 eV/atom

Nb5OF14
Space group P-1 (No. 2), 20 atoms in the conventional cell
Cell: a = 5.790 Å, b = 7.146 Å, c = 9.204 Å, α = 74.66 °, β = 71.70 °, γ = 89.32 °
Nb ×2 at 0.5957 0.9069 0.2962
Nb ×2 at 0.1853 0.3159 0.0921
Nb ×1 at 0.0000 0.5000 0.5000
O ×1 at 0.0000 0.5000 0.0000
F ×2 at 0.1032 0.8992 0.7970
F ×2 at 0.6994 0.8093 0.0980
F ×2 at 0.7929 0.6922 0.4031
F ×2 at 0.6087 0.8827 0.8053
F ×1 at 0.5000 0.0000 0.5000
F ×2 at 0.2962 0.7175 0.3943
F ×2 at 0.8976 0.5947 0.6996
F ×1 at 0.5000 0.5000 0.0000
Volume 347.6 Å³ per formula unit, formation energy -2.814 eV/atom

NbOF3
Space group R3m (No. 160), 15 atoms in the conventional cell
Cell: a = 6.166 Å, c = 5.356 Å
Nb ×3 at 0.0000 0.0000 0.1131
O ×3 at 0.0000 0.0000 0.4264
F ×9 at 0.1454 0.8546 0.8355
Volume 58.8 Å³ per formula unit, formation energy -2.947 eV/atom

Nb5O12F
Space group P-1 (No. 2), 36 atoms in the conventional cell
Cell: a = 3.955 Å, b = 6.191 Å, c = 17.909 Å, α = 90.00 °, β = 89.99 °, γ = 89.99 °
Nb ×2 at 0.0772 0.2520 0.6462
Nb ×2 at 0.9225 0.2512 0.8529
Nb ×2 at 0.9500 0.1879 0.2497
Nb ×2 at 0.0526 0.2963 0.0628
Nb ×2 at 0.0529 0.2968 0.4365
O ×2 at 0.9986 0.0678 0.1402
O ×2 at 0.9891 0.0685 0.3596
O ×2 at 0.0047 0.1534 0.7498
O ×2 at 0.5221 0.2438 0.6435
O ×2 at 0.4774 0.2434 0.8561
O ×2 at 0.5039 0.1877 0.2495
O ×2 at 0.4983 0.2875 0.0597
O ×2 at 0.4980 0.2884 0.4396
O ×2 at 0.9942 0.3757 0.5476
O ×2 at 0.9935 0.3763 0.9520
O ×2 at 0.0170 0.4383 0.1729
O ×2 at 0.9977 0.4391 0.3273
F ×1 at 0.0000 0.0000 0.0000
F ×1 at 0.0000 0.0000 0.5000
Volume 219.3 Å³ per formula unit, formation energy -2.872 eV/atom

Nb20O39F21
Space group P1 (No. 1), 80 atoms in the conventional cell
Cell: a = 3.893 Å, b = 4.043 Å, c = 78.008 Å, α = 90.00 °, β = 89.68 °, γ = 89.93 °
Nb: neighbours 3 to 4 O at 1.77–2.28 Å, 2 to 3 F at 2.01–2.14 Å
O: neighbours 2 Nb at 1.77–2.28 Å
F: neighbours 2 Nb at 2.01–2.14 Å
Volume 1227.8 Å³ per formula unit, formation energy -2.885 eV/atom

NbOF3
Space group P-1 (No. 2), 20 atoms in the conventional cell
Cell: a = 6.178 Å, b = 7.621 Å, c = 8.670 Å, α = 65.98 °, β = 76.07 °, γ = 66.18 °
Nb ×2 at 0.0205 0.4688 0.2052
Nb ×2 at 0.7418 0.9128 0.3695
O ×2 at 0.1451 0.2841 0.3961
O ×2 at 0.8499 0.7116 0.2867
F ×2 at 0.1265 0.3184 0.0483
F ×2 at 0.5733 0.1251 0.1950
F ×2 at 0.2445 0.5956 0.1030
F ×2 at 0.7216 0.4468 0.2430
F ×2 at 0.0007 0.0038 0.6759
F ×2 at 0.4279 0.8819 0.4867
Volume 84.9 Å³ per formula unit, formation energy -3.056 eV/atom

Nb2O2F3
Space group C2/c (No. 15), 28 atoms in the conventional cell
Cell: a = 12.936 Å, b = 5.153 Å, c = 5.679 Å, β = 110.22 °
Nb ×8 at 0.3405 0.7458 0.1862
O ×8 at 0.2986 0.5437 0.8574
F ×4 at 0.5000 0.6064 0.2500
F ×8 at 0.3974 0.9487 0.5303
Volume 88.8 Å³ per formula unit, formation energy -2.907 eV/atom

NbOF3
Space group P2_12_12_1 (No. 19), 20 atoms in the conventional cell
Cell: a = 4.933 Å, b = 5.687 Å, c = 9.233 Å
Nb ×4 at 0.6538 0.4150 0.3586
O ×4 at 0.0129 0.3813 0.7442
F ×4 at 0.3527 0.3402 0.4955
F ×4 at 0.7050 0.3787 0.9940
F ×4 at 0.5246 0.6263 0.7590
Volume 64.8 Å³ per formula unit, formation energy -3.114 eV/atom